## Relaxed crystal structures (computed, ±5 kJ/mol per atom)

Pr2Au
Space group Pnma (No. 62), 12 atoms in the conventional cell
Cell: a = 7.160 Å, b = 5.050 Å, c = 9.229 Å
Pr ×4 at 0.4935 0.7500 0.1804; neighbours 5 Au at 3.05–3.73 Å, 12 Pr at 3.50–5.05 Å
Pr ×4 at 0.6576 0.2500 0.4151; neighbours 5 Au at 2.99–4.17 Å, 12 Pr at 3.50–5.05 Å
Au ×4 at 0.2599 0.7500 0.9045; neighbours 10 Pr at 2.99–4.17 Å
Volume 83.4 Å³ per formula unit, formation energy -156 kJ/mol

---

BaCo2LaO6
Space group F-43m (No. 216), 40 atoms in the conventional cell
Cell: a = 7.726 Å
Ba ×4 at 0.0000 0.5000 0.0000; neighbours 12 O at 2.73 Å
La ×4 at 0.0000 0.0000 0.0000; neighbours 12 O at 2.73 Å
Co ×4 at 0.7500 0.7500 0.7500; neighbours 6 O at 1.97 Å
Co ×4 at 0.2500 0.2500 0.2500; neighbours 6 O at 1.89 Å
O ×24 at 0.2500 0.2500 0.4951; neighbours 2 Co at 1.89–1.97 Å, 2 La at 2.73 Å, 2 Ba at 2.73 Å
Volume 115.3 Å³ per formula unit, formation energy -2100 kJ/mol

---

Sr2IrO4
Space group I4_1/acd (No. 142), 56 atoms in the conventional cell, origin choice 2
Cell: a = 5.451 Å, c = 25.800 Å
Sr ×16 at 0.0000 0.7500 0.8003; neighbours 9 O at 2.44–3.04 Å
Ir ×8 at 0.0000 0.7500 0.1250; neighbours 6 O at 1.97–2.06 Å
O ×16 at 0.0000 0.2500 0.9549; neighbours 1 Ir at 2.06 Å, 5 Sr at 2.46–2.73 Å
O ×16 at 0.8049 0.4451 0.1250; neighbours 2 Ir at 1.97 Å, 4 Sr at 2.44–3.04 Å
Volume 95.8 Å³ per formula unit, formation energy -1497 kJ/mol

---

Mg3Si4
Space group P1 (No. 1), 14 atoms in the conventional cell
Cell: a = 5.006 Å, b = 6.800 Å, c = 7.976 Å, α = 102.80 °, β = 92.38 °, γ = 91.98 °
Mg ×1 at 0.1869 0.8598 0.4032; neighbours 6 Si at 2.71–3.07 Å, 5 Mg at 3.05–3.47 Å
Mg ×1 at 0.6550 0.7136 0.5938; neighbours 6 Si at 2.67–3.10 Å, 4 Mg at 3.05–3.44 Å
Mg ×1 at 0.4048 0.6876 0.0036; neighbours 6 Si at 2.68–3.02 Å, 4 Mg at 3.03–3.38 Å
Mg ×1 at 0.4396 0.1179 0.8603; neighbours 6 Si at 2.66–2.94 Å, 4 Mg at 3.17–3.37 Å
Mg ×1 at 0.0203 0.3376 0.3607; neighbours 7 Si at 2.68–2.89 Å, 3 Mg at 3.15–3.47 Å
Mg ×1 at 0.9438 0.9690 0.0421; neighbours 5 Si at 2.77–2.93 Å, 6 Mg at 3.03–3.32 Å
Si ×1 at 0.6915 0.3270 0.6470; neighbours 3 Si at 2.38–2.45 Å, 3 Mg at 2.76–2.88 Å
Si ×1 at 0.9626 0.3075 0.9018; neighbours 3 Si at 2.36–2.45 Å, 3 Mg at 2.75–2.85 Å
Si ×1 at 0.8946 0.5905 0.1255; neighbours 2 Si at 2.36–2.40 Å, 5 Mg at 2.76–2.88 Å
Si ×1 at 0.5169 0.4900 0.2675; neighbours 2 Si at 2.40–2.45 Å, 5 Mg at 2.75–3.07 Å
Si ×1 at 0.1576 0.7759 0.7268; neighbours 1 Si at 2.40 Å, 6 Mg at 2.66–2.84 Å
Si ×1 at 0.2255 0.4214 0.6858; neighbours 3 Si at 2.40–2.45 Å, 4 Mg at 2.68–3.10 Å
Si ×1 at 0.7028 0.0266 0.4281; neighbours 2 Si at 2.38 Å, 4 Mg at 2.71–2.77 Å
Si ×1 at 0.4515 0.1219 0.2005; neighbours 2 Si at 2.38–2.45 Å, 6 Mg at 2.71–3.02 Å
Volume 132.1 Å³ per formula unit, formation energy 61 kJ/mol

---

K8V2S6O27
Space group P2_1 (No. 4), 172 atoms in the conventional cell
Cell: a = 13.417 Å, b = 13.794 Å, c = 13.983 Å, β = 90.67 °
K: neighbours 7 to 11 O at 2.55–3.55 Å
V: neighbours 6 O at 1.58–2.26 Å
S: neighbours 4 O at 1.45–1.54 Å
O: neighbours 0 to 2 V at 1.58–2.26 Å, 1 to 4 K at 2.55–3.55 Å, 0 to 1 S at 1.45–1.54 Å
Volume 646.9 Å³ per formula unit, formation energy -8581 kJ/mol

---

AgZn2SbO6
Space group P2_1 (No. 4), 20 atoms in the conventional cell
Cell: a = 5.435 Å, b = 7.394 Å, c = 5.548 Å, β = 98.93 °
Zn ×2 at 0.4883 0.7346 0.9541; neighbours 5 O at 2.06–2.17 Å
Zn ×2 at 0.9537 0.7266 0.4876; neighbours 5 O at 1.98–2.16 Å
Ag ×2 at 0.5093 0.4829 0.5198; neighbours 6 O at 1.94–2.70 Å
Sb ×2 at 0.0159 0.5007 0.0259; neighbours 6 O at 1.92–2.12 Å
O ×2 at 0.6749 0.4359 0.8679; neighbours 1 Sb at 1.98 Å, 1 Ag at 2.03 Å, 1 Zn at 2.06 Å
O ×2 at 0.8362 0.1149 0.2272; neighbours 1 Sb at 1.92 Å, 2 Zn at 1.98–2.09 Å, 1 Ag at 2.70 Å
O ×2 at 0.9353 0.4621 0.3490; neighbours 1 Sb at 1.93 Å, 2 Zn at 2.01–2.10 Å, 1 Ag at 2.64 Å
O ×2 at 0.1274 0.2584 0.9032; neighbours 2 Sb at 2.04–2.12 Å, 2 Zn at 2.12–2.16 Å
O ×2 at 0.6311 0.0478 0.8116; neighbours 1 Ag at 1.94 Å, 1 Sb at 2.02 Å, 1 Zn at 2.07 Å
O ×2 at 0.6107 0.7361 0.5996; neighbours 2 Ag at 1.98–2.02 Å, 2 Zn at 2.06–2.17 Å
Volume 110.1 Å³ per formula unit, formation energy -1173 kJ/mol

---

Pm2RuZn
Space group Fm-3m (No. 225), 16 atoms in the conventional cell
Cell: a = 7.036 Å
Pm ×8 at 0.7500 0.2500 0.2500; neighbours 4 Ru at 3.05 Å, 4 Zn at 3.05 Å, 6 Pm at 3.52 Å
Zn ×4 at 0.5000 0.5000 0.5000; neighbours 8 Pm at 3.05 Å
Ru ×4 at 0.0000 0.5000 0.5000; neighbours 8 Pm at 3.05 Å
Volume 87.1 Å³ per formula unit, formation energy -108 kJ/mol

---

Mg14LaCd
Space group P-6m2 (No. 187), 16 atoms in the conventional cell
Cell: a = 6.535 Å, c = 10.332 Å
La ×1 at 0.0000 0.0000 0.0000; neighbours 12 Mg at 3.27 Å
Mg ×3 at 0.0166 0.5083 0.0000; neighbours 10 Mg at 3.10–3.43 Å, 2 La at 3.27 Å
Mg ×3 at 0.9925 0.4963 0.5000; neighbours 10 Mg at 3.13–3.34 Å, 2 Cd at 3.27 Å
Mg ×6 at 0.1666 0.8334 0.2601; neighbours 1 Cd at 3.11 Å, 10 Mg at 3.13–3.28 Å, 1 La at 3.28 Å
Mg ×2 at 0.6667 0.3333 0.2375; neighbours 12 Mg at 3.15–3.28 Å
Cd ×1 at 0.0000 0.0000 0.5000; neighbours 12 Mg at 3.11–3.27 Å
Volume 382.1 Å³ per formula unit, formation energy -6 kJ/mol


### Mn2H7P2NO10
Space group P2_12_12_1 (No. 19), 88 atoms in the conventional cell
Cell: a = 6.867 Å, b = 7.781 Å, c = 15.883 Å
Mn ×4; neighbours 6 O at 1.91–2.22 Å
Mn ×4; neighbours 6 O at 1.88–2.26 Å
P ×4; neighbours 4 O at 1.52–1.56 Å
P ×4; neighbours 4 O at 1.51–1.55 Å
H ×4; neighbours 1 N at 1.03 Å
H ×4; neighbours 1 O at 1.00 Å
H ×4; neighbours 1 N at 1.02 Å
H ×4; neighbours 1 N at 1.02 Å
H ×4; neighbours 1 O at 1.01 Å
H ×4; neighbours 1 O at 0.97 Å
H ×4; neighbours 1 N at 1.03 Å
N ×4; neighbours 4 H at 1.02 Å
O ×4; neighbours 1 P at 1.52 Å, 2 Mn at 2.22–2.26 Å
O ×4; neighbours 1 P at 1.55 Å, 1 Mn at 1.94 Å
O ×4; neighbours 2 H at 0.97–1.00 Å, 1 Mn at 2.01 Å
O ×4; neighbours 1 H at 1.01 Å, 1 P at 1.56 Å
O ×4; neighbours 1 P at 1.51 Å
O ×4; neighbours 1 P at 1.54 Å, 1 Mn at 1.93 Å
O ×4; neighbours 3 Mn at 1.91 Å
O ×4; neighbours 1 P at 1.55 Å, 1 Mn at 1.88 Å
O ×4; neighbours 1 P at 1.55 Å, 1 Mn at 1.94 Å
O ×4; neighbours 1 P at 1.52 Å, 2 Mn at 2.19 Å
Volume 212.2 Å³ per formula unit, formation energy -3601 kJ/mol

---

### Tm3Pd4Ge4
Space group Immm (No. 71), 22 atoms in the conventional cell
Cell: a = 4.095 Å, b = 6.998 Å, c = 13.681 Å
Tm ×4; neighbours 8 Ge at 2.95–3.72 Å, 6 Pd at 3.01–3.07 Å, 5 Tm at 3.44–4.09 Å
Tm ×2; neighbours 6 Ge at 2.99 Å, 8 Pd at 3.45 Å, 6 Tm at 3.90–4.09 Å
Ge ×4; neighbours 2 Pd at 2.52 Å, 1 Ge at 2.62 Å, 6 Tm at 2.98–3.00 Å
Ge ×4; neighbours 6 Pd at 2.55 Å, 5 Tm at 2.95–3.72 Å
Pd ×8; neighbours 4 Ge at 2.52–2.55 Å, 3 Pd at 2.81–2.98 Å, 5 Tm at 3.01–3.45 Å
Volume 196.0 Å³ per formula unit, formation energy -1056 kJ/mol

---

### Ce9Sb16Cl3
Space group P6_3/m (No. 176), 56 atoms in the conventional cell
Cell: a = 20.787 Å, c = 4.235 Å
Ce ×6; neighbours 9 Sb at 3.21–3.36 Å, 5 Ce at 4.19–4.36 Å
Ce ×6; neighbours 9 Sb at 3.21–3.40 Å, 6 Ce at 4.23–4.82 Å
Ce ×6; neighbours 3 Cl at 2.87–2.93 Å, 6 Sb at 3.31–3.43 Å, 1 Ce at 4.54 Å
Sb ×6; neighbours 2 Sb at 3.09 Å, 5 Ce at 3.24–3.43 Å
Sb ×6; neighbours 2 Sb at 3.03 Å, 5 Ce at 3.21–3.40 Å
Sb ×6; neighbours 4 Sb at 3.04–3.09 Å, 4 Ce at 3.29–3.40 Å
Sb ×6; neighbours 4 Sb at 3.04–3.09 Å, 4 Ce at 3.30–3.36 Å
Sb ×6; neighbours 4 Sb at 3.03–3.09 Å, 4 Ce at 3.26–3.29 Å
Sb ×2; neighbours 6 Ce at 3.21 Å
Cl ×6; neighbours 3 Ce at 2.87–2.93 Å
Volume 792.4 Å³ per formula unit, formation energy -3406 kJ/mol
Same arrangement of atoms: La9Sb16Br3

---

### MgTb2V2O8
Space group C2 (No. 5), 26 atoms in the conventional cell
Cell: a = 9.540 Å, b = 7.175 Å, c = 6.391 Å, β = 129.66 °
Tb ×4; neighbours 8 O at 2.27–2.78 Å
Mg ×2; neighbours 6 O at 1.95–2.31 Å
V ×4; neighbours 4 O at 1.72–1.86 Å
O ×4; neighbours 1 V at 1.86 Å, 2 Tb at 2.29–2.43 Å, 1 Mg at 2.31 Å
O ×4; neighbours 1 V at 1.72 Å, 2 Tb at 2.27–2.39 Å
O ×4; neighbours 1 V at 1.86 Å, 1 Mg at 1.95 Å, 2 Tb at 2.40 Å
O ×4; neighbours 1 V at 1.74 Å, 1 Mg at 2.08 Å, 2 Tb at 2.40–2.78 Å
Volume 168.4 Å³ per formula unit, formation energy -3829 kJ/mol

---

### MgCoPrO3
Space group P1 (No. 1), 6 atoms in the conventional cell
Cell: a = 3.692 Å, b = 4.074 Å, c = 6.268 Å, α = 102.86 °, β = 99.46 °, γ = 98.02 °
Pr ×1; neighbours 5 O at 2.23–2.55 Å
Mg ×1; neighbours 4 O at 1.91–2.14 Å
Co ×1; neighbours 4 O at 1.93–2.33 Å
O ×1; neighbours 2 Co at 1.93–2.09 Å, 1 Mg at 2.14 Å, 2 Pr at 2.39–2.42 Å
O ×1; neighbours 1 Mg at 1.91 Å, 2 Pr at 2.23–2.26 Å
O ×1; neighbours 2 Co at 1.98–2.33 Å, 2 Mg at 2.01 Å, 1 Pr at 2.55 Å
Volume 89.1 Å³ per formula unit, formation energy -1325 kJ/mol

---

### Sc3RuSi3
Space group Pnma (No. 62), 28 atoms in the conventional cell
Cell: a = 11.616 Å, b = 3.973 Å, c = 10.252 Å
Sc ×4; neighbours 7 Si at 2.69–2.92 Å, 3 Ru at 3.01–3.03 Å, 7 Sc at 3.22–3.97 Å
Sc ×4; neighbours 6 Si at 2.72–2.90 Å, 9 Sc at 3.22–3.97 Å, 2 Ru at 3.24 Å
Sc ×4; neighbours 6 Si at 2.71–2.84 Å, 3 Ru at 3.09–3.11 Å, 8 Sc at 3.26–3.97 Å
Si ×4; neighbours 2 Ru at 2.36 Å, 1 Si at 2.43 Å, 6 Sc at 2.69–2.92 Å
Si ×4; neighbours 1 Ru at 2.39 Å, 2 Si at 2.43 Å, 6 Sc at 2.72–2.88 Å
Si ×4; neighbours 1 Si at 2.43 Å, 1 Ru at 2.53 Å, 7 Sc at 2.71–2.90 Å
Ru ×4; neighbours 4 Si at 2.36–2.53 Å, 8 Sc at 3.01–3.24 Å
Volume 118.3 Å³ per formula unit, formation energy -596 kJ/mol

---

### BaPbGeO4
Space group P2_12_12_1 (No. 19), 28 atoms in the conventional cell
Cell: a = 6.191 Å, b = 7.621 Å, c = 10.133 Å
Ba ×4; neighbours 8 O at 2.61–2.89 Å
Ge ×4; neighbours 4 O at 1.73–1.77 Å
Pb ×4; neighbours 3 O at 2.23–2.29 Å
O ×4; neighbours 1 Ge at 1.76 Å, 1 Pb at 2.29 Å, 2 Ba at 2.79 Å
O ×4; neighbours 1 Ge at 1.73 Å, 2 Ba at 2.61–2.74 Å
O ×4; neighbours 1 Ge at 1.77 Å, 1 Pb at 2.23 Å, 2 Ba at 2.82–2.89 Å
O ×4; neighbours 1 Ge at 1.77 Å, 1 Pb at 2.28 Å, 2 Ba at 2.68–2.80 Å
Volume 119.5 Å³ per formula unit, formation energy -1492 kJ/mol

---

### KCr12Si8BrO28
Space group I4mm (No. 107), 100 atoms in the conventional cell
Cell: a = 10.379 Å, c = 12.941 Å
K ×2; neighbours 8 O at 2.59–2.90 Å
Cr ×8; neighbours 4 O at 2.01 Å
Cr ×8; neighbours 4 O at 2.01–2.03 Å
Cr ×8; neighbours 4 O at 2.01 Å
Si ×8; neighbours 4 O at 1.62 Å
Si ×8; neighbours 4 O at 1.62–1.63 Å
Br ×2
O ×8; neighbours 2 Si at 1.63 Å, 1 K at 2.59 Å
O ×8; neighbours 1 Si at 1.62 Å, 2 Cr at 2.03 Å, 1 K at 2.90 Å
O ×8; neighbours 1 Si at 1.62 Å, 2 Cr at 2.01 Å
O ×16; neighbours 1 Si at 1.62 Å, 2 Cr at 2.01 Å
O ×16; neighbours 1 Si at 1.62 Å, 2 Cr at 2.01 Å
Volume 697.0 Å³ per formula unit, formation energy -12121 kJ/mol
Same arrangement of atoms: NaCr12Si8BrO28